Crystal structures (computed, ±3 kJ/mol per atom)

CuN4O6
Space group Pbca (No. 61), 44 atoms in the conventional cell
Cell: a = 5.471 Å, b = 9.178 Å, c = 10.851 Å
Cu ×4 at 0.0000 0.0000 0.0000; neighbours 2 O at 1.85 Å, 2 N at 1.99 Å
N ×8 at 0.2534 0.0265 0.8698; neighbours 1 Cu at 1.99 Å
N ×8 at 0.2786 0.2060 0.1157; neighbours 3 O at 1.21–1.32 Å
O ×8 at 0.2085 0.0687 0.1214; neighbours 1 N at 1.32 Å, 1 Cu at 1.85 Å
O ×8 at 0.4064 0.2495 0.1990; neighbours 1 N at 1.21 Å
O ×8 at 0.2147 0.2794 0.0261; neighbours 1 N at 1.23 Å
Volume 136.2 Å³ per formula unit, formation energy 704 kJ/mol

---

Cu2NO6
Space group P2_1/m (No. 11), 18 atoms in the conventional cell
Cell: a = 5.449 Å, b = 5.686 Å, c = 6.772 Å, β = 96.49 °
Cu ×2 at 0.5000 0.0000 0.0000; neighbours 4 O at 1.80–1.84 Å
Cu ×2 at 0.0011 0.7500 0.9938; neighbours 4 O at 1.85 Å
N ×2 at 0.7539 0.7500 0.4633; neighbours 3 O at 1.21–1.27 Å
O ×4 at 0.8022 0.0025 0.9046; neighbours 3 Cu at 1.84–1.86 Å
O ×2 at 0.2630 0.2500 0.7235; neighbours 1 N at 1.26 Å
O ×2 at 0.5957 0.2500 0.1530; neighbours 2 Cu at 1.80 Å
O ×2 at 0.9481 0.7500 0.5684; neighbours 1 N at 1.21 Å
O ×2 at 0.5449 0.7500 0.5309; neighbours 1 N at 1.27 Å
Volume 104.2 Å³ per formula unit, formation energy -164 kJ/mol

* * *

### CuN6O4
Space group P1 (No. 1), 11 atoms in the conventional cell
Cell: a = 4.451 Å, b = 6.848 Å, c = 7.145 Å, α = 66.16 °, β = 77.83 °, γ = 80.49 °
Cu ×1; neighbours 1 N at 1.87 Å, 1 O at 1.88 Å
N ×1; neighbours 2 O at 1.22–1.28 Å, 1 Cu at 1.87 Å
N ×1; neighbours 2 O at 1.19 Å
N ×1; neighbours 1 N at 1.10 Å
N ×1; neighbours 1 N at 1.10 Å
N ×1; neighbours 1 N at 1.10 Å
N ×1; neighbours 1 N at 1.10 Å
O ×1; neighbours 1 N at 1.28 Å, 1 Cu at 1.88 Å
O ×1; neighbours 1 N at 1.19 Å
O ×1; neighbours 1 N at 1.22 Å
O ×1; neighbours 1 N at 1.19 Å
Volume 193.9 Å³ per formula unit, formation energy −62 kJ/mol

---

### CuP3NO9
Space group P2_1/c (No. 14), 56 atoms in the conventional cell
Cell: a = 5.008 Å, b = 11.170 Å, c = 12.944 Å, β = 99.30 °
Cu ×2; neighbours 6 O at 1.82–2.30 Å
Cu ×2; neighbours 6 O at 1.82–2.41 Å
P ×4; neighbours 4 O at 1.50–1.57 Å
P ×4; neighbours 4 O at 1.46–1.61 Å
P ×4; neighbours 4 O at 1.46–1.60 Å
N ×4
O ×4; neighbours 2 P at 1.58 Å
O ×4; neighbours 2 P at 1.56–1.61 Å
O ×4; neighbours 2 P at 1.57–1.60 Å
O ×4; neighbours 1 P at 1.50 Å, 1 Cu at 1.84 Å
O ×4; neighbours 1 P at 1.51 Å, 1 Cu at 1.82 Å
O ×4; neighbours 1 P at 1.53 Å, 1 Cu at 1.84 Å
O ×4; neighbours 1 P at 1.46 Å, 1 Cu at 2.41 Å
O ×4; neighbours 1 P at 1.46 Å, 1 Cu at 2.30 Å
O ×4; neighbours 1 P at 1.52 Å, 1 Cu at 1.82 Å
Volume 178.6 Å³ per formula unit, formation energy −2002 kJ/mol

---

### Cu6Pb2N2Se6O27
Space group P1 (No. 1), 43 atoms in the conventional cell
Cell: a = 7.735 Å, b = 9.146 Å, c = 9.268 Å, α = 69.16 °, β = 81.68 °, γ = 70.71 °
Cu ×1; neighbours 5 O at 1.80–2.37 Å
Cu ×1; neighbours 5 O at 1.85–2.33 Å
Cu ×1; neighbours 5 O at 1.81–2.30 Å
Cu ×1; neighbours 5 O at 1.78–2.43 Å
Cu ×1; neighbours 5 O at 1.94–2.44 Å
Cu ×1; neighbours 6 O at 1.91–2.34 Å
Pb ×1; neighbours 7 O at 2.33–2.88 Å
Pb ×1; neighbours 8 O at 2.41–2.87 Å
Se ×1; neighbours 3 O at 1.69–1.72 Å
Se ×1; neighbours 3 O at 1.68–1.73 Å
Se ×1; neighbours 3 O at 1.67–1.76 Å
Se ×1; neighbours 3 O at 1.67–1.76 Å
Se ×1; neighbours 3 O at 1.65–1.75 Å
Se ×1; neighbours 3 O at 1.65–1.75 Å
N ×1; neighbours 3 O at 1.25 Å
N ×1; neighbours 3 O at 1.25 Å
O ×1; neighbours 3 Cu at 1.78–2.30 Å
O ×1; neighbours 3 Cu at 1.80–2.43 Å
O ×1; neighbours 1 N at 1.25 Å
O ×1; neighbours 1 N at 1.26 Å, 1 Pb at 2.87 Å
O ×1; neighbours 1 Se at 1.75 Å, 2 Cu at 1.92–2.06 Å
O ×1; neighbours 1 Se at 1.75 Å, 2 Cu at 1.91–2.04 Å
O ×1; neighbours 1 Se at 1.72 Å, 1 Cu at 1.95 Å, 1 Pb at 2.62 Å
O ×1; neighbours 1 Se at 1.72 Å, 1 Cu at 1.96 Å, 1 Pb at 2.57 Å
O ×1; neighbours 1 Se at 1.70 Å, 1 Cu at 1.85 Å, 1 Pb at 2.88 Å
O ×1; neighbours 1 Se at 1.68 Å, 1 Cu at 1.93 Å, 1 Pb at 2.66 Å
O ×1; neighbours 1 N at 1.25 Å, 1 Cu at 2.37 Å
O ×1; neighbours 1 N at 1.25 Å, 1 Cu at 2.33 Å
O ×1; neighbours 1 Se at 1.70 Å, 1 Cu at 1.94 Å, 1 Pb at 2.49 Å
O ×1; neighbours 1 Se at 1.70 Å, 1 Cu at 1.94 Å, 1 Pb at 2.53 Å
O ×1; neighbours 1 N at 1.25 Å
O ×1; neighbours 1 N at 1.25 Å, 1 Cu at 2.44 Å
O ×1; neighbours 1 Se at 1.67 Å, 1 Cu at 1.91 Å
O ×1; neighbours 1 Se at 1.67 Å, 1 Cu at 1.92 Å
O ×1; neighbours 1 Se at 1.65 Å, 2 Pb at 2.70–2.80 Å
O ×1; neighbours 1 Se at 1.65 Å, 2 Pb at 2.77–2.80 Å
O ×1; neighbours 1 Se at 1.76 Å, 2 Cu at 1.91–1.98 Å
O ×1; neighbours 1 Se at 1.76 Å, 2 Cu at 1.91–2.01 Å
O ×1; neighbours 1 Se at 1.73 Å, 2 Cu at 1.84–2.34 Å
O ×1; neighbours 1 Se at 1.72 Å, 2 Cu at 1.85–2.33 Å
O ×1; neighbours 1 Se at 1.69 Å, 1 Cu at 1.92 Å, 1 Pb at 2.67 Å
O ×1; neighbours 1 Se at 1.71 Å, 1 Cu at 1.91 Å, 1 Pb at 2.62 Å
O ×1; neighbours 2 Pb at 2.33–2.41 Å
Volume 578.1 Å³ per formula unit, formation energy −2885 kJ/mol

---

### CuN2S2O14
Space group P2_1 (No. 4), 38 atoms in the conventional cell
Cell: a = 7.211 Å, b = 11.796 Å, c = 7.692 Å, β = 94.64 °
Cu ×2; neighbours 4 O at 1.82–1.89 Å
S ×2; neighbours 2 O at 1.44 Å
S ×2; neighbours 2 O at 1.43 Å
N ×2; neighbours 1 O at 1.15 Å
N ×2; neighbours 1 O at 1.15 Å
O ×2; neighbours 1 N at 1.15 Å
O ×2; neighbours 1 N at 1.15 Å
O ×2; neighbours 1 S at 1.44 Å
O ×2; neighbours 1 S at 1.43 Å
O ×2; neighbours 1 O at 1.21 Å
O ×2; neighbours 1 O at 1.21 Å
O ×2; neighbours 1 S at 1.44 Å
O ×2; neighbours 1 S at 1.44 Å
O ×2; neighbours 1 O at 1.30 Å, 1 Cu at 1.89 Å
O ×2; neighbours 1 O at 1.39 Å, 1 Cu at 1.82 Å
O ×2; neighbours 1 O at 1.30 Å, 1 Cu at 1.89 Å
O ×2; neighbours 1 O at 1.39 Å, 1 Cu at 1.83 Å
O ×2; neighbours 1 O at 1.21 Å
O ×2; neighbours 1 O at 1.21 Å
Volume 326.1 Å³ per formula unit, formation energy −436 kJ/mol